Crystal structure (calculated, from a machine-learned potential, ±0.05 eV/atom)

BaCa2N2
Space group P-1 (No. 2), 10 atoms in the conventional cell
Cell: a = 6.369 Å, b = 6.435 Å, c = 6.436 Å, α = 115.35 °, β = 110.74 °, γ = 101.67 °
Ba ×2 at 0.9284 0.7572 0.6011; neighbours 4 N at 2.66–3.30 Å
Ca ×2 at 0.4959 0.0311 0.2613; neighbours 4 N at 2.36–2.47 Å
Ca ×2 at 0.7467 0.5317 0.9655; neighbours 4 N at 2.38–2.58 Å
N ×2 at 0.4271 0.6683 0.8514; neighbours 4 Ca at 2.36–2.47 Å, 2 Ba at 2.66–3.30 Å
N ×2 at 0.8366 0.1711 0.6848; neighbours 4 Ca at 2.41–2.58 Å, 2 Ba at 2.71–2.87 Å
Volume 101.2 Å³ per formula unit, formation energy -0.693 eV/atom